Crystal structure (computed, machine-learned potential, ±0.03 eV/atom)

LiPr2C2N4F3
Space group C2/c (No. 15), 48 atoms in the conventional cell
Cell: a = 11.521 Å, b = 6.517 Å, c = 8.426 Å, β = 114.99 °
Li ×4; neighbours 3 F at 1.95 Å
Pr ×8; neighbours 4 F at 2.35–2.55 Å, 5 N at 2.55–2.60 Å
C ×8; neighbours 2 N at 1.22–1.24 Å
N ×8; neighbours 1 C at 1.24 Å, 3 Pr at 2.55–2.60 Å
N ×8; neighbours 1 C at 1.22 Å, 2 Pr at 2.55–2.60 Å
F ×4; neighbours 1 Li at 1.95 Å, 2 Pr at 2.35 Å
F ×8; neighbours 1 Li at 1.95 Å, 3 Pr at 2.43–2.55 Å
Volume 143.4 Å³ per formula unit, formation energy -1.993 eV/atom